# Crystal structures of Li5NiOF5 (calculated, machine-learned potential, ±1.9 kcal/mol)

a) P4/mmm, 97.9 Å³ per formula unit, relative energy 0.0 kcal/mol; a = 2.847 Å, c = 12.079 Å
   Li: 5 to 6 F at 1.96–2.01 Å, 0 to 1 O at 2.07 Å
   Ni: 4 O at 2.01 Å, 2 F at 2.12 Å
   O: 4 Ni at 2.01 Å, 2 Li at 2.07 Å
   F: 5 to 6 Li at 1.96–2.01 Å, 0 to 1 Ni at 2.12 Å
b) P3m1, 123.6 Å³ per formula unit, relative energy 18.1 kcal/mol; a = 3.097 Å, c = 14.879 Å
   Li: 3 to 4 F at 1.84–1.87 Å, 0 to 1 O at 1.96 Å
   Ni: 3 O at 1.88 Å, 1 F at 2.24 Å
   O: 3 Ni at 1.88 Å, 1 Li at 1.96 Å
   F: 3 to 4 Li at 1.84–1.87 Å, 0 to 1 Ni at 2.24 Å

---

# Relaxed crystal structures (±5 kJ/mol per atom)

### Li2NiOF2
Space group P4/nmm (No. 129), 12 atoms in the conventional cell, origin choice 2
Cell: a = 2.885 Å, c = 12.136 Å
Li ×2 at 0.2500 0.2500 0.2561; neighbours 5 F at 1.98–2.04 Å, 1 O at 2.05 Å
Li ×2 at 0.7500 0.7500 0.4205; neighbours 6 F at 1.94–2.04 Å
Ni ×2 at 0.2500 0.2500 0.9157; neighbours 5 O at 2.04–2.08 Å, 1 F at 2.13 Å
O ×2 at 0.7500 0.7500 0.9130; neighbours 5 Ni at 2.04–2.08 Å, 1 Li at 2.05 Å
F ×2 at 0.7500 0.7500 0.2600; neighbours 5 Li at 1.95–2.04 Å, 1 Ni at 2.13 Å
F ×2 at 0.2500 0.2500 0.4193; neighbours 6 Li at 1.94–2.04 Å
Volume 50.5 Å³ per formula unit, formation energy -1455 kJ/mol

### Na2SbSO4F3
Space group Cmce (No. 64), 88 atoms in the conventional cell
Cell: a = 14.976 Å, b = 7.087 Å, c = 11.026 Å
Na ×8 at 0.2500 0.7796 0.7500; neighbours 4 O at 2.36–2.40 Å, 2 F at 2.41 Å
Na ×8 at 0.3824 0.0000 0.5000; neighbours 4 F at 2.35–2.81 Å, 4 O at 2.39–2.45 Å
Sb ×8 at 0.5000 0.3901 0.6628; neighbours 3 F at 1.96 Å, 2 O at 2.46 Å
S ×8 at 0.1835 0.5000 0.0000; neighbours 4 O at 1.47–1.48 Å
O ×16 at 0.2399 0.9668 0.3933; neighbours 1 S at 1.47 Å, 3 Na at 2.36–2.45 Å
O ×16 at 0.1251 0.1651 0.4772; neighbours 1 S at 1.48 Å, 1 Na at 2.39 Å, 1 Sb at 2.46 Å
F ×16 at 0.4085 0.6900 0.2205; neighbours 1 Sb at 1.96 Å, 2 Na at 2.41–2.81 Å
F ×8 at 0.5000 0.1228 0.6165; neighbours 1 Sb at 1.96 Å, 2 Na at 2.35 Å
Volume 146.3 Å³ per formula unit, formation energy -2366 kJ/mol

### K8MgCo2Mo8O30
Space group P1 (No. 1), 49 atoms in the conventional cell
Cell: a = 8.194 Å, b = 10.286 Å, c = 10.290 Å, α = 61.14 °, β = 88.22 °, γ = 88.38 °
K ×1 at 0.8542 0.9139 0.7048; neighbours 9 O at 2.62–3.55 Å
K ×1 at 0.8628 0.4055 0.9179; neighbours 8 O at 2.66–3.38 Å
K ×1 at 0.1421 0.5922 0.0960; neighbours 8 O at 2.64–3.51 Å
K ×1 at 0.9851 0.9878 0.0198; neighbours 6 O at 2.72–2.84 Å
K ×1 at 0.1386 0.0934 0.3119; neighbours 8 O at 2.65–3.26 Å
K ×1 at 0.1221 0.2877 0.6389; neighbours 9 O at 2.59–3.11 Å
K ×1 at 0.8423 0.6823 0.4118; neighbours 9 O at 2.67–3.41 Å
K ×1 at 0.4745 0.9853 0.0109; neighbours 10 O at 2.68–3.23 Å
Mg ×1 at 0.4772 0.2924 0.4723; neighbours 5 O at 1.97–2.21 Å
Co ×1 at 0.5226 0.6673 0.6676; neighbours 6 O at 1.91–2.22 Å
Co ×1 at 0.5163 0.3742 0.1703; neighbours 3 O at 1.82–2.10 Å
Mo ×1 at 0.6316 0.0310 0.3374; neighbours 4 O at 1.74–1.87 Å
Mo ×1 at 0.3515 0.9661 0.6970; neighbours 4 O at 1.73–1.82 Å
Mo ×1 at 0.6326 0.6663 0.0151; neighbours 4 O at 1.74–1.85 Å
Mo ×1 at 0.8655 0.3383 0.3553; neighbours 6 O at 1.74–2.37 Å
Mo ×1 at 0.3589 0.3317 0.9522; neighbours 4 O at 1.75–1.82 Å
Mo ×1 at 0.1327 0.6717 0.6638; neighbours 6 O at 1.74–2.23 Å
Mo ×1 at 0.6498 0.3242 0.6957; neighbours 5 O at 1.76–2.25 Å
Mo ×1 at 0.3603 0.6677 0.3468; neighbours 4 O at 1.73–1.82 Å
O ×1 at 0.3269 0.5121 0.8022; neighbours 2 Mo at 1.77–2.23 Å, 1 Co at 2.22 Å
O ×1 at 0.6931 0.3596 0.4929; neighbours 2 Mo at 1.96–2.05 Å, 1 Mg at 1.97 Å, 1 K at 3.27 Å
O ×1 at 0.5583 0.2737 0.9231; neighbours 2 Mo at 1.79–2.25 Å, 2 K at 2.75–2.86 Å
O ×1 at 0.6590 0.5179 0.6583; neighbours 1 Mo at 1.84 Å, 1 Co at 1.91 Å, 2 K at 2.71–2.91 Å
O ×1 at 0.0410 0.8303 0.5239; neighbours 1 Mo at 1.74 Å, 3 K at 2.65–2.87 Å
O ×1 at 0.6363 0.8694 0.5135; neighbours 1 Mo at 1.77 Å, 1 Co at 2.13 Å, 2 K at 2.90–3.05 Å
O ×1 at 0.4321 0.7209 0.0252; neighbours 1 Mo at 1.74 Å, 2 K at 2.66–2.68 Å
O ×1 at 0.6565 0.6497 0.8516; neighbours 1 Mo at 1.78 Å, 1 Co at 2.15 Å, 2 K at 2.79–2.90 Å
O ×1 at 0.9814 0.4788 0.3525; neighbours 1 Mo at 1.74 Å, 3 K at 2.64–2.89 Å
O ×1 at 0.3287 0.1234 0.5168; neighbours 1 Mo at 1.79 Å, 1 Mg at 2.01 Å, 2 K at 2.80–3.01 Å
O ×1 at 0.3345 0.6717 0.5209; neighbours 2 Mo at 1.82–2.18 Å, 1 Co at 2.18 Å
O ×1 at 0.6353 0.2043 0.3538; neighbours 2 Mo at 1.87–2.37 Å, 1 Co at 2.10 Å, 1 Mg at 2.21 Å
O ×1 at 0.4532 0.0380 0.2475; neighbours 1 Mo at 1.74 Å, 2 K at 2.74–2.75 Å
O ×1 at 0.4457 0.2645 0.6812; neighbours 1 Mo at 1.83 Å, 1 Mg at 2.04 Å, 2 K at 2.69–3.23 Å
O ×1 at 0.0448 0.6582 0.8268; neighbours 1 Mo at 1.75 Å, 3 K at 2.66–2.76 Å
O ×1 at 0.9498 0.1743 0.4949; neighbours 1 Mo at 1.74 Å, 3 K at 2.62–2.81 Å
O ×1 at 0.7731 0.7967 0.0055; neighbours 1 Mo at 1.76 Å, 4 K at 2.72–3.51 Å
O ×1 at 0.5448 0.9693 0.7576; neighbours 1 Mo at 1.73 Å, 2 K at 2.68–2.73 Å
O ×1 at 0.9373 0.3320 0.1951; neighbours 1 Mo at 1.76 Å, 3 K at 2.66–2.92 Å
O ×1 at 0.2122 0.2079 0.9607; neighbours 1 Mo at 1.75 Å, 5 K at 2.79–3.38 Å
O ×1 at 0.7986 0.0223 0.2328; neighbours 1 Mo at 1.74 Å, 3 K at 2.79–3.13 Å
O ×1 at 0.6816 0.4921 0.1861; neighbours 2 Mo at 1.85–2.27 Å, 1 Co at 1.90 Å
O ×1 at 0.3487 0.4833 0.3718; neighbours 1 Mo at 1.79 Å, 1 Mg at 2.01 Å, 2 K at 3.05–3.10 Å
O ×1 at 0.3320 0.7969 0.6848; neighbours 2 Mo at 1.82–2.19 Å, 1 Co at 2.08 Å
O ×1 at 0.5513 0.7397 0.2773; neighbours 1 Mo at 1.73 Å, 2 K at 2.70–2.76 Å
O ×1 at 0.3151 0.3455 0.1200; neighbours 1 Co at 1.82 Å, 1 Mo at 1.82 Å, 2 K at 2.78 Å
O ×1 at 0.8175 0.2103 0.7883; neighbours 1 Mo at 1.76 Å, 4 K at 2.75–3.55 Å
O ×1 at 0.1997 0.9768 0.8146; neighbours 1 Mo at 1.75 Å, 4 K at 2.75–3.27 Å
O ×1 at 0.0419 0.5270 0.6521; neighbours 1 Mo at 1.74 Å, 3 K at 2.59–2.78 Å
O ×1 at 0.2084 0.7804 0.2260; neighbours 1 Mo at 1.75 Å, 4 K at 2.84–3.41 Å
Volume 759.1 Å³ per formula unit, formation energy -9772 kJ/mol

### Nd2Co23B3
Space group I-43d (No. 220), 224 atoms in the conventional cell
Cell: a = 13.747 Å
Nd ×16 at 0.5572 0.5572 0.5572; neighbours 20 Co at 2.96–3.24 Å, 3 B at 3.21 Å
Co ×48 at 0.8716 0.1211 0.1838; neighbours 2 B at 2.07–2.11 Å, 10 Co at 2.42–2.80 Å, 2 Nd at 3.15–3.21 Å
Co ×24 at 0.0000 0.2500 0.1685; neighbours 10 Co at 2.35–2.69 Å, 2 Nd at 3.16 Å
Co ×48 at 0.0352 0.8955 0.2275; neighbours 1 B at 1.98 Å, 10 Co at 2.35–2.94 Å, 2 Nd at 3.04–3.24 Å
Co ×48 at 0.0164 0.8397 0.0641; neighbours 11 Co at 2.36–2.53 Å, 1 Nd at 3.04 Å
Co ×16 at 0.6830 0.6830 0.6830; neighbours 12 Co at 2.49–2.80 Å, 2 Nd at 2.96–2.99 Å
B ×24 at 0.5000 0.7500 0.4387; neighbours 1 B at 1.75 Å, 6 Co at 1.98–2.11 Å, 2 Nd at 3.21 Å
Volume 324.7 Å³ per formula unit, formation energy -326 kJ/mol

### DyCo2Si2
Space group I4/mmm (No. 139), 10 atoms in the conventional cell
Cell: a = 3.867 Å, c = 9.725 Å
Dy ×2 at 0.5000 0.5000 0.5000; neighbours 10 Si at 3.00–3.63 Å, 8 Co at 3.11 Å, 4 Dy at 3.87 Å
Co ×4 at 0.5000 0.0000 0.7500; neighbours 4 Si at 2.27 Å, 4 Co at 2.73 Å, 4 Dy at 3.11 Å
Si ×4 at 0.0000 0.0000 0.6272; neighbours 4 Co at 2.27 Å, 1 Si at 2.47 Å, 5 Dy at 3.00–3.63 Å
Volume 72.7 Å³ per formula unit, formation energy -394 kJ/mol

### LiLaAu2
Space group R-3m (No. 166), 12 atoms in the conventional cell
Cell: a = 4.530 Å, c = 14.668 Å
Li ×3 at 0.0000 0.0000 0.5000; neighbours 6 Au at 2.70 Å, 6 La at 3.58 Å
La ×3 at 0.3333 0.6667 0.6667; neighbours 8 Au at 3.13–3.15 Å, 6 Li at 3.58 Å, 6 La at 4.53 Å
Au ×6 at 0.6667 0.3333 0.5468; neighbours 3 Li at 2.70 Å, 3 Au at 2.95 Å, 4 La at 3.13–3.15 Å
Volume 86.9 Å³ per formula unit, formation energy -244 kJ/mol

---

# Mixtures of solids and their lowest-energy products at 0 K

NiF2 + YF3: no products of lower energy found
3 Na2O + 2 Pm ⟶ 6 Na + Pm2O3   -6.14 ± 0.2 eV

---

# Q3NiF6 in I4/mmm (No. 139): Q = Na, K and Rb (±0.7 kcal/mol per atom)

compound,a (Å),c (Å),Q–F distance (Å),formation energy (kcal/mol)
Na3NiF6,5.527,8.200,2.12,−576
K3NiF6,5.972,8.832,2.42,−596
Rb3NiF6,6.184,9.133,2.57,−595